## Polymorphs of Mg2TaWO6 (calculated, machine-learned potential, ±1.5 kcal/mol)

A) R3, 109.6 Å³ per formula unit, energy above the lowest 0.0 kcal/mol; a = 5.204 Å, c = 14.015 Å
   Mg (0.000, 0.000, 0.773): 6 O at 2.00–2.26 Å
   Mg (0.333, 0.667, 0.944): 6 O at 2.05–2.19 Å
   Ta (0.667, 0.333, 0.816): 6 O at 1.96–2.03 Å
   W (0.000, 0.000, 0.981): 6 O at 2.09–2.12 Å
   O (0.325, 0.022, 0.884): 1 Ta at 1.96 Å, 2 Mg at 2.05–2.26 Å, 1 W at 2.12 Å
   O (0.966, 0.626, 0.721): 2 Mg at 2.00–2.19 Å, 1 Ta at 2.03 Å, 1 W at 2.09 Å

B) P2_1/c, 107.4 Å³ per formula unit, energy above the lowest 7.9 kcal/mol; a = 5.245 Å, b = 5.379 Å, c = 9.232 Å, β = 124.4 °
   Mg (0.758, 0.961, 0.765): 5 O at 2.03–2.45 Å
   Ta (0.500, 0.000, 0.000): 6 O at 1.95–2.02 Å
   W (0.000, 0.000, 0.500): 6 O at 2.06–2.13 Å
   O (0.873, 0.667, 0.551): 1 Ta at 1.95 Å, 2 Mg at 2.03–2.45 Å, 1 W at 2.06 Å
   O (0.253, 0.812, 0.417): 1 Ta at 1.99 Å, 1 Mg at 2.05 Å, 1 W at 2.13 Å
   O (0.615, 0.589, 0.742): 1 Ta at 2.02 Å, 2 Mg at 2.04–2.11 Å, 1 W at 2.13 Å

C) P2_1/m, 107.3 Å³ per formula unit, energy above the lowest 11.2 kcal/mol; a = 5.274 Å, b = 7.601 Å, c = 5.355 Å, β = 91.2 °
   Mg (0.009, 0.750, 0.464): 4 O at 2.00–2.17 Å
   Mg (0.496, 0.750, 0.958): 4 O at 2.04–2.06 Å
   Ta (0.000, 0.000, 0.000): 6 O at 1.95–2.06 Å
   W (0.500, 0.000, 0.500): 6 O at 2.09 Å
   O (0.160, 0.432, 0.318): 1 Ta at 1.95 Å, 1 Mg at 2.03 Å, 1 W at 2.09 Å
   O (0.685, 0.565, 0.169): 1 Ta at 1.97 Å, 1 Mg at 2.05 Å, 1 W at 2.10 Å
   O (0.872, 0.250, 0.922): 2 Mg at 2.06–2.17 Å, 2 Ta at 2.06 Å
   O (0.367, 0.750, 0.596): 2 Mg at 2.00–2.04 Å, 2 W at 2.09 Å

## Polymorphs of Mg2Ti (±7 meV/atom)

a) Cm, 61.3 Å³ per formula unit, energy above the lowest 33 meV/atom; a = 11.568 Å, b = 2.949 Å, c = 7.438 Å, β = 104.8 °
   Mg: 7 to 9 Mg at 2.95–3.14 Å, 3 to 5 Ti at 2.94–3.25 Å
   Ti: 4 Ti at 2.81–2.95 Å, 8 Mg at 2.94–3.25 Å

b) P2_1/m, 61.6 Å³ per formula unit, energy above the lowest 0 meV/atom; a = 8.370 Å, b = 4.869 Å, c = 12.308 Å, β = 101.0 °
   Mg: 7 to 10 Mg at 3.01–3.31 Å, 2 to 5 Ti at 3.00–3.36 Å
   Ti: 4 to 6 Ti at 2.70–2.92 Å, 6 to 8 Mg at 3.00–3.36 Å

c) Cmcm, 61.7 Å³ per formula unit, energy above the lowest 141 meV/atom; a = 9.209 Å, b = 5.447 Å, c = 4.922 Å
   Mg: 5 Ti at 3.00–3.22 Å, 7 Mg at 3.00–3.16 Å
   Ti: 2 Ti at 2.88 Å, 10 Mg at 3.00–3.22 Å

d) Amm2, 61.5 Å³ per formula unit, energy above the lowest 36 meV/atom; a = 5.031 Å, b = 3.019 Å, c = 16.187 Å
   Mg: 6 to 10 Mg at 3.01–3.24 Å, 2 to 6 Ti at 2.97–3.27 Å
   Ti: 4 Ti at 2.80–3.02 Å, 8 Mg at 2.97–3.27 Å

e) R32, 61.2 Å³ per formula unit, energy above the lowest 104 meV/atom; a = 5.284 Å, c = 15.193 Å
   Mg: 6 to 8 Mg at 3.04–3.08 Å, 4 to 6 Ti at 3.05–3.13 Å
   Ti: 9 Mg at 3.05–3.13 Å, 3 Ti at 3.05 Å

f) C2/m, 61.2 Å³ per formula unit, energy above the lowest 23 meV/atom; a = 11.528 Å, b = 2.955 Å, c = 7.380 Å, β = 103.1 °
   Mg: 7 to 9 Mg at 2.95–3.17 Å, 3 to 5 Ti at 3.00–3.20 Å
   Ti: 4 Ti at 2.78–2.95 Å, 8 Mg at 3.00–3.20 Å

g) Pmmn, 61.4 Å³ per formula unit, energy above the lowest 100 meV/atom; a = 4.909 Å, b = 9.219 Å, c = 5.429 Å
   Mg: 6 to 8 Mg at 3.03–3.25 Å, 4 to 6 Ti at 3.01–3.19 Å
   Ti: 9 Mg at 3.01–3.19 Å, 3 Ti at 3.04 Å

h) C2/c, 61.0 Å³ per formula unit, energy above the lowest 119 meV/atom; a = 9.100 Å, b = 5.400 Å, c = 5.619 Å, β = 117.9 °
   Mg: 7 Mg at 2.99–3.16 Å, 5 Ti at 3.02–3.18 Å
   Ti: 2 Ti at 2.94 Å, 10 Mg at 3.02–3.18 Å

## Polymorphs of Mg2TiO4

a) C2, 74.3 Å³ per formula unit, energy above the lowest 5 meV/atom
   Mg: 4 to 6 O at 1.95–2.10 Å
   Ti: 6 O at 1.88–2.08 Å
   O: 1 to 2 Ti at 1.88–2.08 Å, 2 to 3 Mg at 1.95–2.10 Å
b) P4_122, 74.3 Å³ per formula unit, energy above the lowest 0 meV/atom
   Mg: 4 to 6 O at 1.97–2.10 Å
   Ti: 6 O at 1.89–2.05 Å
   O: 1 to 2 Ti at 1.89–2.05 Å, 2 to 3 Mg at 1.97–2.10 Å
c) Imma, 74.2 Å³ per formula unit, energy above the lowest 23 meV/atom
   Mg: 4 to 6 O at 1.95–2.10 Å
   Ti: 6 O at 1.91–2.00 Å
   O: 1 to 2 Ti at 1.91–2.00 Å, 2 to 3 Mg at 1.95–2.10 Å
d) P1, 74.3 Å³ per formula unit, energy above the lowest 3 meV/atom
   Mg: 4 to 6 O at 1.95–2.11 Å
   Ti: 6 O at 1.88–2.08 Å
   O: 1 to 2 Ti at 1.88–2.08 Å, 2 to 3 Mg at 1.95–2.11 Å